# Crystal structures (calculated, ±0.05 eV per atom)

Na7Ti2Si5Ge2PO24
Space group P1 (No. 1), 123 atoms in the conventional cell
Cell: a = 8.700 Å, b = 8.705 Å, c = 21.307 Å, α = 89.92 °, β = 89.70 °, γ = 60.09 °
Na: neighbours 6 to 8 O at 2.28–2.99 Å
Ti: neighbours 6 O at 1.85–2.10 Å
Si: neighbours 4 O at 1.60–1.64 Å
Ge: neighbours 6 O at 1.79–2.17 Å
P: neighbours 4 O at 1.52–1.54 Å
O: neighbours 0 to 1 Si at 1.60–1.64 Å, 0 to 1 Ge at 1.79–2.17 Å, 0 to 3 Na at 2.28–2.99 Å, 0 to 1 Ti at 1.85–2.10 Å, 0 to 1 P at 1.52–1.54 Å
Volume 466.2 Å³ per formula unit, formation energy -111.58 eV per formula unit

---

ZnCr2P2O10
Space group Cc (No. 9), 60 atoms in the conventional cell
Cell: a = 7.002 Å, b = 10.957 Å, c = 8.633 Å, β = 112.75 °
Zn ×4 at 0.1335 0.8742 0.5355
Cr ×4 at 0.6343 0.0001 0.2629
Cr ×4 at 0.3644 0.2533 0.7458
P ×4 at 0.9097 0.1309 0.5830
P ×4 at 0.3284 0.8778 0.9179
O ×4 at 0.4649 0.1147 0.3172
O ×4 at 0.5342 0.1200 0.8250
O ×4 at 0.3249 0.2569 0.9677
O ×4 at 0.1069 0.1351 0.2829
O ×4 at 0.3971 0.2385 0.5272
O ×4 at 0.1947 0.3905 0.6532
O ×4 at 0.2924 0.3793 0.1969
O ×4 at 0.1383 0.1405 0.6878
O ×4 at 0.3817 0.4836 0.9669
O ×4 at 0.3459 0.9896 0.0301
Volume 152.7 Å³ per formula unit, formation energy -32.64 eV per formula unit

---

W2Ni3Si
Space group Amm2 (No. 38), 24 atoms in the conventional cell
Cell: a = 7.565 Å, b = 4.743 Å, c = 8.093 Å
Si ×4 at 0.0000 0.7466 0.9194
Ni ×2 at 0.0000 0.5000 0.6832
Ni ×4 at 0.5000 0.2535 0.0831
Ni ×2 at 0.5000 0.5000 0.3294
Ni ×4 at 0.2407 0.5000 0.4943
W ×4 at 0.6839 0.5000 0.8331
W ×4 at 0.8093 0.5000 0.1638
Volume 72.6 Å³ per formula unit, formation energy -1.25 eV per formula unit